Lowest-energy products of mixtures of solids, 0 K (computed)

NiO + In2O3: no products of lower energy found
AgCl + Rb -> Ag + RbCl   -309 ± 6 kJ/mol
2 ZnO + PtO2 -> Zn2PtO4   -18 ± 11 kJ/mol
PuF4 + AsF3: no products of lower energy found

---

Crystal structures (±0.03 eV per atom)

NiPbO3
Space group P4mm (No. 99), 5 atoms in the conventional cell
Cell: a = 3.741 Å, c = 3.983 Å
Ni ×1 at 0.5000 0.5000 0.5161; neighbours 6 O at 1.89–2.09 Å
Pb ×1 at 0.0000 0.0000 0.0828; neighbours 8 O at 2.39–2.67 Å
O ×2 at 0.5000 0.0000 0.4555; neighbours 2 Ni at 1.89 Å, 2 Pb at 2.39 Å
O ×1 at 0.5000 0.5000 0.9901; neighbours 2 Ni at 1.89–2.09 Å, 4 Pb at 2.67 Å
Volume 55.7 Å³ per formula unit, formation energy −4.02 eV per formula unit

Sr3NiPbO6
Space group R-3c (No. 167), 66 atoms in the conventional cell
Cell: a = 9.647 Å, c = 11.280 Å
Sr ×18 at 0.9606 0.6667 0.4167; neighbours 8 O at 2.50–2.68 Å
Ni ×6 at 0.0000 0.0000 0.5000; neighbours 6 O at 2.08 Å
Pb ×6 at 0.0000 0.0000 0.7500; neighbours 6 O at 2.20 Å
O ×36 at 0.1764 0.1559 0.6172; neighbours 1 Ni at 2.08 Å, 1 Pb at 2.20 Å, 4 Sr at 2.50–2.68 Å
Volume 151.5 Å³ per formula unit, formation energy −25.08 eV per formula unit

NiPdO3
Space group Pm-3m (No. 221), 5 atoms in the conventional cell
Cell: a = 3.690 Å
Ni ×1 at 0.0000 0.0000 0.0000; neighbours 6 O at 1.85 Å
Pd ×1 at 0.5000 0.5000 0.5000
O ×3 at 0.0000 0.0000 0.5000; neighbours 2 Ni at 1.85 Å
Volume 50.2 Å³ per formula unit, formation energy 0.03 eV per formula unit

NiPrO3
Space group R-3 (No. 148), 30 atoms in the conventional cell
Cell: a = 5.436 Å, c = 12.784 Å
Pr ×6 at 0.3333 0.6667 0.4159; neighbours 12 O at 2.34–3.09 Å
Ni ×3 at 0.3333 0.6667 0.1667; neighbours 6 O at 1.89 Å
Ni ×3 at 0.0000 0.0000 0.0000; neighbours 6 O at 1.98 Å
O ×18 at 0.1029 0.7592 0.0841; neighbours 2 Ni at 1.89–1.98 Å, 4 Pr at 2.34–3.09 Å
Volume 54.5 Å³ per formula unit, formation energy −12.42 eV per formula unit

NiPrO3
Space group P2_1/c (No. 14), 20 atoms in the conventional cell
Cell: a = 5.364 Å, b = 5.409 Å, c = 9.284 Å, β = 125.15 °
Pr ×4 at 0.2581 0.9561 0.2500; neighbours 12 O at 2.35–3.27 Å
Ni ×2 at 0.0000 0.0000 0.5000; neighbours 6 O at 1.99 Å
Ni ×2 at 0.5000 0.5000 0.5000; neighbours 6 O at 1.89 Å
O ×4 at 0.2565 0.2958 0.5396; neighbours 2 Ni at 1.90–2.00 Å, 4 Pr at 2.37–3.26 Å
O ×4 at 0.6630 0.2162 0.4603; neighbours 2 Ni at 1.91–2.00 Å, 4 Pr at 2.37–3.27 Å
O ×4 at 0.8182 0.4876 0.7436; neighbours 2 Ni at 1.89–1.99 Å, 4 Pr at 2.35–3.05 Å
Volume 55.1 Å³ per formula unit, formation energy −12.46 eV per formula unit

Ni5Pr10O22
Space group P1 (No. 1), 37 atoms in the conventional cell
Cell: a = 3.873 Å, b = 3.905 Å, c = 31.326 Å, α = 93.17 °, β = 93.05 °, γ = 90.02 °
Pr ×1 at 0.5384 0.5050 0.0465; neighbours 11 O at 2.36–3.30 Å
Pr ×1 at 0.1278 0.0819 0.2566; neighbours 9 O at 2.22–3.07 Å
Pr ×1 at 0.0637 0.0508 0.1479; neighbours 9 O at 2.30–2.80 Å
Pr ×1 at 0.7119 0.6878 0.4541; neighbours 11 O at 2.32–3.04 Å
Pr ×1 at 0.6655 0.6717 0.3466; neighbours 9 O at 2.30–2.83 Å
Pr ×1 at 0.2990 0.3296 0.6574; neighbours 9 O at 2.21–2.82 Å
Pr ×1 at 0.2528 0.3282 0.5501; neighbours 9 O at 2.32–3.30 Å
Pr ×1 at 0.8819 0.9182 0.8515; neighbours 9 O at 2.18–2.79 Å
Pr ×1 at 0.8359 0.8725 0.7460; neighbours 9 O at 2.27–2.81 Å
Pr ×1 at 0.4143 0.4576 0.9397; neighbours 9 O at 2.28–2.84 Å
Ni ×1 at 0.6060 0.5760 0.2087; neighbours 5 O at 1.94–2.03 Å
Ni ×1 at 0.1863 0.1920 0.3945; neighbours 6 O at 1.94–2.14 Å
Ni ×1 at 0.7774 0.8113 0.6076; neighbours 5 O at 1.95–2.05 Å
Ni ×1 at 0.3586 0.3946 0.7985; neighbours 6 O at 1.94–2.20 Å
Ni ×1 at 0.9429 0.9809 0.9927; neighbours 6 O at 1.94–2.23 Å
O ×1 at 0.5945 0.0718 0.1963; neighbours 2 Ni at 1.99 Å, 4 Pr at 2.43–2.72 Å
O ×1 at 0.1870 0.6936 0.3964; neighbours 2 Ni at 1.95 Å, 4 Pr at 2.48–2.65 Å
O ×1 at 0.1052 0.5646 0.2073; neighbours 2 Ni at 1.94 Å, 4 Pr at 2.47–2.73 Å
O ×1 at 0.7774 0.3117 0.6070; neighbours 2 Ni at 1.95 Å, 4 Pr at 2.49–2.64 Å
O ×1 at 0.7427 0.5806 0.5262; neighbours 3 Pr at 2.32 Å
O ×1 at 0.8672 0.0115 0.0605; neighbours 1 Ni at 2.16 Å, 5 Pr at 2.36–3.30 Å
O ×1 at 0.8012 0.5385 0.1210; neighbours 1 O at 1.50 Å, 3 Pr at 2.34–2.49 Å
O ×1 at 0.1799 0.5348 0.1127; neighbours 1 O at 1.50 Å, 4 Pr at 2.30–3.15 Å
O ×1 at 0.6874 0.1917 0.3972; neighbours 2 Ni at 1.94 Å, 4 Pr at 2.50–2.73 Å
O ×1 at 0.3578 0.8939 0.7970; neighbours 2 Ni at 1.95 Å, 4 Pr at 2.51–2.58 Å
O ×1 at 0.1577 0.1668 0.3273; neighbours 1 Ni at 2.10 Å, 5 Pr at 2.22–2.83 Å
O ×1 at 0.6334 0.6841 0.2731; neighbours 1 Ni at 2.03 Å, 5 Pr at 2.30–3.07 Å
O ×1 at 0.2744 0.8268 0.6004; neighbours 2 Ni at 1.95 Å, 4 Pr at 2.43–2.71 Å
O ×1 at 0.9510 0.4803 0.9911; neighbours 2 Ni at 1.95 Å, 4 Pr at 2.42–2.78 Å
O ×1 at 0.2257 0.9694 0.4858; neighbours 1 O at 1.48 Å, 4 Pr at 2.38–3.30 Å
O ×1 at 0.2154 0.2879 0.4625; neighbours 1 O at 1.48 Å, 1 Ni at 2.14 Å, 5 Pr at 2.51–3.04 Å
O ×1 at 0.8579 0.3941 0.7970; neighbours 2 Ni at 1.94 Å, 4 Pr at 2.52–2.59 Å
O ×1 at 0.3288 0.3623 0.7281; neighbours 1 Ni at 2.20 Å, 5 Pr at 2.21–2.81 Å
O ×1 at 0.8046 0.8432 0.6734; neighbours 1 Ni at 2.05 Å, 5 Pr at 2.27–2.82 Å
O ×1 at 0.4403 0.9791 0.9885; neighbours 2 Ni at 1.94 Å, 4 Pr at 2.48–2.68 Å
O ×1 at 0.3879 0.4243 0.8665; neighbours 1 Ni at 2.13 Å, 5 Pr at 2.28–2.79 Å
O ×1 at 0.9177 0.9485 0.9214; neighbours 5 Pr at 2.18–2.84 Å, 1 Ni at 2.23 Å
Volume 472.4 Å³ per formula unit, formation energy −102.50 eV per formula unit

NiPr2O4
Space group I4/mmm (No. 139), 14 atoms in the conventional cell
Cell: a = 3.822 Å, c = 12.213 Å
Pr ×4 at 0.5000 0.5000 0.1363; neighbours 9 O at 2.26–2.75 Å
Ni ×2 at 0.0000 0.0000 0.0000; neighbours 6 O at 1.91–2.18 Å
O ×4 at 0.5000 0.5000 0.3215; neighbours 1 Ni at 2.18 Å, 5 Pr at 2.26–2.75 Å
O ×4 at 0.5000 0.0000 0.5000; neighbours 2 Ni at 1.91 Å, 4 Pr at 2.53 Å
Volume 89.2 Å³ per formula unit, formation energy −20.82 eV per formula unit

NiPr2O4
Space group Cmce (No. 64), 28 atoms in the conventional cell
Cell: a = 5.361 Å, b = 12.104 Å, c = 5.585 Å
Pr ×8 at 0.0000 0.8633 0.0154; neighbours 9 O at 2.27–3.28 Å
Ni ×4 at 0.5000 0.0000 0.0000; neighbours 6 O at 1.95–2.20 Å
O ×8 at 0.0000 0.6791 0.9347; neighbours 1 Ni at 2.20 Å, 5 Pr at 2.27–3.28 Å
O ×8 at 0.2500 0.9814 0.7500; neighbours 2 Ni at 1.95 Å, 4 Pr at 2.46–2.66 Å
Volume 90.6 Å³ per formula unit, formation energy −20.92 eV per formula unit

---

NiZO3, Z = Ce, Ho, Er and Lu, space group Pnma (No. 62) (±3 kJ/mol per atom)

| compound | a (Å) | b (Å) | c (Å) | volume per formula unit (Å³) | formation energy (kJ/mol) |
| --- | --- | --- | --- | --- | --- |
| NiCeO3 | 5.704 | 7.542 | 5.237 | 56.3 | -1308 |
| NiHoO3 | 5.605 | 7.290 | 5.122 | 52.3 | -1226 |
| NiErO3 | 5.610 | 7.262 | 5.105 | 52.0 | -1229 |
| NiLuO3 | 5.569 | 7.203 | 5.072 | 50.9 | -1218 |